## Relaxed crystal structures (calculated, ±0.07 eV per atom)

LiBi2S3O12
Space group P2_1/c (No. 14), 72 atoms in the conventional cell
Cell: a = 8.865 Å, b = 8.988 Å, c = 15.459 Å, β = 124.70 °
Li ×4 at 0.6260 0.2151 0.3373
Bi ×4 at 0.1507 0.4545 0.8859
Bi ×4 at 0.3919 0.0502 0.0981
S ×4 at 0.4262 0.7259 0.9822
S ×4 at 0.0679 0.6034 0.6569
S ×4 at 0.7448 0.8911 0.3308
O ×4 at 0.6267 0.1274 0.0706
O ×4 at 0.0998 0.1086 0.6802
O ×4 at 0.7574 0.3886 0.3340
O ×4 at 0.3752 0.2661 0.9325
O ×4 at 0.3923 0.6072 0.9069
O ×4 at 0.0398 0.7466 0.6931
O ×4 at 0.9186 0.5706 0.5491
O ×4 at 0.6396 0.0325 0.2831
O ×4 at 0.3165 0.6917 0.0236
O ×4 at 0.6250 0.7656 0.2716
O ×4 at 0.8123 0.8849 0.4416
O ×4 at 0.0783 0.4801 0.7244
Volume 253.2 Å³ per formula unit, formation energy −27.30 eV per formula unit

UNiCuSi2
Space group I-4m2 (No. 119), 10 atoms in the conventional cell
Cell: a = 3.939 Å, c = 9.748 Å
U ×2 at 0.5000 0.5000 0.5000
Cu ×2 at 0.0000 0.5000 0.7500
Si ×4 at 0.0000 0.0000 0.6207
Ni ×2 at 0.5000 0.0000 0.7500
Volume 75.6 Å³ per formula unit, formation energy −2.88 eV per formula unit
Same arrangement of atoms: LaNiCuSi2

LiAg2TaNbO6
Space group P4/mmm (No. 123), 11 atoms in the conventional cell
Cell: a = 4.002 Å, c = 8.035 Å
Li ×1 at 0.5000 0.5000 0.0000
Ta ×1 at 0.0000 0.0000 0.5000
Nb ×1 at 0.0000 0.0000 0.0000
Ag ×2 at 0.5000 0.5000 0.6987
O ×2 at 0.0000 0.5000 0.0000
O ×2 at 0.0000 0.5000 0.5000
O ×2 at 0.0000 0.0000 0.7468
Volume 128.7 Å³ per formula unit, formation energy −21.81 eV per formula unit

Mg3Si2O9
Space group Cc (No. 9), 56 atoms in the conventional cell
Cell: a = 5.388 Å, b = 9.323 Å, c = 13.509 Å, β = 91.48 °
Mg ×4 at 0.3775 0.3090 0.2647
Mg ×4 at 0.8578 0.1356 0.2645
Mg ×4 at 0.3587 0.9814 0.2624
Si ×4 at 0.5451 0.1420 0.4676
Si ×4 at 0.0461 0.9757 0.4671
O ×4 at 0.5457 0.3090 0.5057
O ×4 at 0.7995 0.0600 0.5059
O ×4 at 0.2993 0.0574 0.5065
O ×4 at 0.5365 0.1419 0.3474
O ×4 at 0.0387 0.9761 0.3471
O ×4 at 0.1877 0.1479 0.2005
O ×4 at 0.2033 0.8082 0.1997
O ×4 at 0.5354 0.8102 0.3328
O ×4 at 0.6899 0.9694 0.1996
Volume 169.6 Å³ per formula unit, formation energy −32.00 eV per formula unit

Ca5Y7Al16Cr2Si2O48
Space group P1 (No. 1), 80 atoms in the conventional cell
Cell: a = 10.359 Å, b = 10.364 Å, c = 10.384 Å, α = 109.54 °, β = 109.30 °, γ = 109.48 °
Ca: neighbours 8 O at 2.30–2.62 Å
Y: neighbours 8 O at 2.25–2.57 Å
Al: neighbours 4 to 6 O at 1.72–2.03 Å
Cr: neighbours 6 O at 1.76–2.05 Å
Si: neighbours 4 O at 1.62–1.67 Å
O: neighbours 0 to 2 Al at 1.72–2.03 Å, 0 to 2 Y at 2.25–2.57 Å, 0 to 2 Ca at 2.30–2.62 Å, 0 to 1 Cr at 1.76–2.05 Å, 0 to 1 Si at 1.62–1.67 Å
Volume 859.3 Å³ per formula unit, formation energy −278.13 eV per formula unit

K2HgAuF6
Space group P-1 (No. 2), 10 atoms in the conventional cell
Cell: a = 6.055 Å, b = 6.137 Å, c = 6.189 Å, α = 117.77 °, β = 91.10 °, γ = 115.91 °
K ×2 at 0.7278 0.4587 0.2218
Hg ×1 at 0.5000 0.0000 0.5000
Au ×1 at 0.0000 0.0000 0.0000
F ×2 at 0.6495 0.4255 0.6336
F ×2 at 0.8818 0.1526 0.8085
F ×2 at 0.6905 0.9615 0.1537
Volume 175.7 Å³ per formula unit, formation energy −19.06 eV per formula unit